# Relaxed crystal structures (computed, from a machine-learned potential, ±0.05 eV/atom)

Rb5K7Fe4O10
Space group P1 (No. 1), 26 atoms in the conventional cell
Cell: a = 6.835 Å, b = 9.497 Å, c = 9.505 Å, α = 74.40 °, β = 69.06 °, γ = 69.04 °
K ×1 at 0.5005 0.7195 0.2827; neighbours 4 O at 2.60–2.72 Å
K ×1 at 0.0028 0.2181 0.7828; neighbours 4 O at 2.60–2.72 Å
K ×1 at 0.5019 0.2805 0.7200; neighbours 4 O at 2.61–2.68 Å
K ×1 at 0.0011 0.7829 0.2203; neighbours 4 O at 2.60–2.69 Å
K ×1 at 0.2502 0.5118 0.9913; neighbours 5 O at 2.69–3.09 Å
K ×1 at 0.7513 0.0129 0.4885; neighbours 5 O at 2.66–2.96 Å
K ×1 at 0.2514 0.9883 0.5142; neighbours 5 O at 2.67–2.93 Å
Rb ×1 at 0.5719 0.0907 0.1030; neighbours 5 O at 2.98–3.36 Å
Rb ×1 at 0.0726 0.5998 0.5894; neighbours 5 O at 2.99–3.29 Å
Rb ×1 at 0.9287 0.3998 0.4117; neighbours 5 O at 2.99–3.33 Å
Rb ×1 at 0.4320 0.9121 0.9017; neighbours 5 O at 2.98–3.31 Å
Rb ×1 at 0.7504 0.4938 0.0076; neighbours 5 O at 2.77–3.05 Å
Fe ×1 at 0.4530 0.3445 0.3483; neighbours 3 O at 1.85–1.90 Å
Fe ×1 at 0.9564 0.8499 0.8462; neighbours 3 O at 1.84–1.89 Å
Fe ×1 at 0.0487 0.1537 0.1574; neighbours 3 O at 1.85–1.90 Å
Fe ×1 at 0.5481 0.6567 0.6527; neighbours 3 O at 1.84–1.89 Å
O ×1 at 0.3159 0.2441 0.5319; neighbours 1 Fe at 1.85 Å, 4 K at 2.60–2.96 Å, 2 Rb at 2.99–3.29 Å
O ×1 at 0.8088 0.7595 0.0318; neighbours 1 Fe at 1.84 Å, 3 K at 2.60–3.06 Å, 3 Rb at 2.77–3.11 Å
O ×1 at 0.3087 0.5280 0.2511; neighbours 1 Fe at 1.85 Å, 3 K at 2.60–2.72 Å, 3 Rb at 3.00–3.18 Å
O ×1 at 0.8210 0.0302 0.7403; neighbours 1 Fe at 1.85 Å, 4 K at 2.61–2.92 Å, 2 Rb at 3.00–3.36 Å
O ×1 at 0.1929 0.2518 0.9746; neighbours 1 Fe at 1.85 Å, 3 K at 2.61–2.72 Å, 3 Rb at 2.99–3.19 Å
O ×1 at 0.6828 0.7601 0.4705; neighbours 1 Fe at 1.85 Å, 4 K at 2.61–2.93 Å, 2 Rb at 3.00–3.33 Å
O ×1 at 0.1862 0.9709 0.2591; neighbours 1 Fe at 1.85 Å, 4 K at 2.60–2.96 Å, 2 Rb at 2.98–3.31 Å
O ×1 at 0.6955 0.4692 0.7405; neighbours 1 Fe at 1.84 Å, 3 K at 2.60–3.09 Å, 3 Rb at 2.77–3.09 Å
O ×1 at 0.7499 0.2475 0.2520; neighbours 2 Fe at 1.90 Å, 1 K at 2.71 Å, 3 Rb at 2.82–3.11 Å
O ×1 at 0.2555 0.7516 0.7583; neighbours 2 Fe at 1.89 Å, 2 K at 2.72–2.76 Å, 2 Rb at 3.04–3.19 Å
Volume 531.1 Å³ per formula unit, formation energy -1.478 eV/atom

LiV2H2P4O16
Space group P1 (No. 1), 50 atoms in the conventional cell
Cell: a = 7.213 Å, b = 9.141 Å, c = 9.141 Å, α = 116.40 °, β = 97.44 °, γ = 97.30 °
Li ×1 at 0.1462 0.8629 0.7364; neighbours 5 O at 1.88–2.15 Å
Li ×1 at 0.3479 0.2649 0.6375; neighbours 5 O at 1.86–2.17 Å
V ×1 at 0.9941 0.4989 0.9955; neighbours 6 O at 1.77–1.93 Å
V ×1 at 0.5121 0.5058 0.4893; neighbours 6 O at 1.75–2.10 Å
V ×1 at 0.5090 0.0054 0.0099; neighbours 6 O at 1.77–1.98 Å
V ×1 at 0.9861 0.9982 0.4913; neighbours 6 O at 1.74–2.04 Å
P ×1 at 0.7612 0.8945 0.7349; neighbours 4 O at 1.49–1.60 Å
P ×1 at 0.2428 0.6084 0.7690; neighbours 4 O at 1.52–1.54 Å
P ×1 at 0.2616 0.7331 0.3860; neighbours 4 O at 1.52–1.55 Å
P ×1 at 0.2531 0.2300 0.8912; neighbours 4 O at 1.51–1.54 Å
P ×1 at 0.7334 0.2680 0.6081; neighbours 4 O at 1.48–1.58 Å
P ×1 at 0.7260 0.7575 0.1094; neighbours 4 O at 1.47–1.59 Å
P ×1 at 0.7800 0.3861 0.2358; neighbours 4 O at 1.47–1.57 Å
P ×1 at 0.2418 0.1160 0.2702; neighbours 4 O at 1.52–1.55 Å
H ×1 at 0.4798 0.9681 0.4799; neighbours 1 O at 1.00 Å
H ×1 at 0.4816 0.4665 0.9893; neighbours 1 O at 1.03 Å
H ×1 at 0.0203 0.5131 0.5304; neighbours 1 O at 1.03 Å
H ×1 at 0.0209 0.0201 0.0353; neighbours 1 O at 1.00 Å
O ×1 at 0.3386 0.7924 0.8535; neighbours 1 P at 1.52 Å, 1 V at 1.95 Å, 1 Li at 1.99 Å
O ×1 at 0.1824 0.5574 0.8975; neighbours 1 P at 1.53 Å, 1 V at 1.87 Å
O ×1 at 0.9396 0.9049 0.8442; neighbours 1 P at 1.49 Å, 1 Li at 1.88 Å
O ×1 at 0.8729 0.6668 0.0089; neighbours 1 P at 1.57 Å, 1 V at 1.83 Å
O ×1 at 0.1370 0.8282 0.5040; neighbours 1 P at 1.53 Å, 1 Li at 1.99 Å, 1 V at 2.04 Å
O ×1 at 0.0604 0.5998 0.6541; neighbours 1 H at 1.03 Å, 1 P at 1.54 Å, 1 Li at 2.15 Å
O ×1 at 0.8058 0.9413 0.6012; neighbours 1 P at 1.52 Å, 1 V at 1.90 Å
O ×1 at 0.6487 0.7034 0.6345; neighbours 1 P at 1.60 Å, 1 V at 1.75 Å
O ×1 at 0.4458 0.8457 0.4002; neighbours 1 H at 1.00 Å, 1 P at 1.53 Å
O ×1 at 0.4372 0.3431 0.9015; neighbours 1 H at 1.03 Å, 1 P at 1.54 Å, 1 Li at 2.17 Å
O ×1 at 0.3717 0.0045 0.1776; neighbours 1 P at 1.52 Å, 1 V at 1.93 Å
O ×1 at 0.3687 0.4951 0.6715; neighbours 1 P at 1.52 Å, 1 Li at 1.97 Å, 1 V at 2.10 Å
O ×1 at 0.3218 0.5997 0.4319; neighbours 1 P at 1.55 Å, 1 V at 1.85 Å
O ×1 at 0.3027 0.0957 0.9342; neighbours 1 P at 1.51 Å, 1 V at 1.98 Å, 1 Li at 2.12 Å
O ×1 at 0.1530 0.1485 0.7066; neighbours 1 P at 1.53 Å, 1 V at 1.94 Å, 1 Li at 1.99 Å
O ×1 at 0.1506 0.6456 0.2059; neighbours 1 P at 1.52 Å, 1 V at 1.88 Å
O ×1 at 0.8486 0.3610 0.7956; neighbours 1 P at 1.58 Å, 1 V at 1.77 Å
O ×1 at 0.8522 0.8578 0.2933; neighbours 1 P at 1.59 Å, 1 V at 1.74 Å
O ×1 at 0.6850 0.8861 0.0555; neighbours 1 P at 1.51 Å, 1 V at 1.90 Å
O ×1 at 0.6851 0.4074 0.5666; neighbours 1 P at 1.55 Å, 1 V at 1.87 Å
O ×1 at 0.6361 0.4933 0.3246; neighbours 1 P at 1.57 Å, 1 V at 1.82 Å
O ×1 at 0.6164 0.9893 0.8214; neighbours 1 P at 1.52 Å, 1 V at 1.93 Å
O ×1 at 0.5540 0.1593 0.5944; neighbours 1 P at 1.48 Å, 1 Li at 1.86 Å
O ×1 at 0.5590 0.6408 0.1000; neighbours 1 P at 1.47 Å
O ×1 at 0.3540 0.2994 0.3524; neighbours 1 P at 1.55 Å, 1 V at 1.85 Å
O ×1 at 0.1943 0.0833 0.4118; neighbours 1 P at 1.52 Å, 1 V at 1.97 Å, 1 Li at 2.03 Å
O ×1 at 0.9525 0.4064 0.3532; neighbours 1 P at 1.47 Å
O ×1 at 0.8732 0.1826 0.5053; neighbours 1 P at 1.52 Å, 1 V at 1.93 Å
O ×1 at 0.1252 0.3296 0.0008; neighbours 1 P at 1.52 Å, 1 V at 1.93 Å
O ×1 at 0.0528 0.0954 0.1586; neighbours 1 H at 1.00 Å, 1 P at 1.53 Å
O ×1 at 0.8196 0.4319 0.0988; neighbours 1 P at 1.53 Å, 1 V at 1.86 Å
O ×1 at 0.6572 0.2041 0.1441; neighbours 1 P at 1.57 Å, 1 V at 1.77 Å
Volume 261.8 Å³ per formula unit, formation energy -2.247 eV/atom

MnC4NO5
Space group C2/c (No. 15), 44 atoms in the conventional cell
Cell: a = 11.534 Å, b = 6.613 Å, c = 9.104 Å, β = 107.81 °
Mn ×4 at 0.5000 0.6315 0.2500; neighbours 1 N at 1.69 Å, 4 C at 1.85–1.87 Å
C ×8 at 0.1360 0.1539 0.1801; neighbours 1 O at 1.14 Å, 1 Mn at 1.87 Å
C ×8 at 0.4166 0.2108 0.5835; neighbours 1 O at 1.14 Å, 1 Mn at 1.85 Å
N ×4 at 0.0000 0.1243 0.7500; neighbours 1 O at 1.16 Å, 1 Mn at 1.69 Å
O ×4 at 0.0000 0.3000 0.7500; neighbours 1 N at 1.16 Å
O ×8 at 0.3634 0.8810 0.9777; neighbours 1 C at 1.14 Å
O ×8 at 0.2186 0.8314 0.6376; neighbours 1 C at 1.14 Å
Volume 165.3 Å³ per formula unit, formation energy -0.647 eV/atom

NaPrO2
Space group I4_1/amd (No. 141), 16 atoms in the conventional cell, origin choice 2
Cell: a = 4.728 Å, c = 10.943 Å
Na ×4 at 0.5000 0.7500 0.8750; neighbours 4 O at 2.39 Å
Pr ×4 at 0.5000 0.2500 0.6250; neighbours 6 O at 2.39 Å
O ×8 at 0.0000 0.2500 0.6561; neighbours 2 Na at 2.39 Å, 3 Pr at 2.39 Å
Volume 61.2 Å³ per formula unit, formation energy -2.959 eV/atom

YCo9Si2
Space group I4_1/amd (No. 141), 48 atoms in the conventional cell, origin choice 2
Cell: a = 9.647 Å, c = 6.264 Å
Y ×4 at 0.0000 0.7500 0.1250; neighbours 18 Co at 3.02–3.13 Å, 4 Si at 3.37 Å
Co ×4 at 0.0000 0.2500 0.3750; neighbours 4 Si at 2.54 Å, 8 Co at 2.60 Å, 2 Y at 3.13 Å
Co ×32 at 0.7057 0.1266 0.9345; neighbours 2 Si at 2.35–2.37 Å, 9 Co at 2.38–3.43 Å, 2 Y at 3.02–3.10 Å
Si ×8 at 0.0000 0.5000 0.5000; neighbours 10 Co at 2.35–2.54 Å, 2 Y at 3.37 Å
Volume 145.7 Å³ per formula unit, formation energy -0.292 eV/atom

Ba4Ca4Cu6Hg2O17
Space group I4/mmm (No. 139), 66 atoms in the conventional cell
Cell: a = 5.400 Å, c = 31.569 Å
Ba ×4 at 0.5000 0.5000 0.5877; neighbours 8 O at 2.76–2.81 Å
Ba ×4 at 0.0000 0.0000 0.5841; neighbours 9 O at 2.66–2.86 Å
Ca ×4 at 0.5000 0.5000 0.6991; neighbours 8 O at 2.43–2.50 Å
Ca ×4 at 0.0000 0.0000 0.6980; neighbours 8 O at 2.42–2.52 Å
Cu ×8 at 0.5000 0.0000 0.6493; neighbours 4 O at 1.91 Å
Cu ×4 at 0.0000 0.5000 0.7500; neighbours 4 O at 1.91 Å
Hg ×4 at 0.5000 0.0000 0.5000; neighbours 4 O at 2.01–2.70 Å
O ×8 at 0.5000 0.0000 0.5635; neighbours 1 Hg at 2.01 Å, 4 Ba at 2.78–2.81 Å
O ×16 at 0.2513 0.2513 0.6513; neighbours 2 Cu at 1.91 Å, 2 Ca at 2.42 Å, 2 Ba at 2.76–2.86 Å
O ×8 at 0.7500 0.7500 0.7500; neighbours 2 Cu at 1.91 Å, 4 Ca at 2.50–2.52 Å
O ×2 at 0.5000 0.5000 0.0000; neighbours 2 Ba at 2.66 Å, 4 Hg at 2.70 Å
Volume 460.4 Å³ per formula unit, formation energy -1.898 eV/atom